Relaxed crystal structures (calculated, ±0.03 eV/atom)

Ba2LaMn2O7
Space group Cmcm (No. 63), 48 atoms in the conventional cell
Cell: a = 5.554 Å, b = 20.613 Å, c = 5.553 Å
Ba ×4 at 0.5000 0.0683 0.7500; neighbours 9 O at 2.74–2.78 Å
Ba ×4 at 0.0000 0.0684 0.2500; neighbours 9 O at 2.73–2.78 Å
La ×4 at 0.5000 0.2500 0.7500; neighbours 12 O at 2.66–2.78 Å
Mn ×4 at 0.5000 0.8429 0.7500; neighbours 6 O at 1.91–1.94 Å
Mn ×4 at 0.0000 0.8439 0.2500; neighbours 6 O at 1.90–2.01 Å
O ×4 at 0.0000 0.7511 0.2500; neighbours 2 Mn at 1.91–1.94 Å, 4 La at 2.78 Å
O ×4 at 0.5000 0.9354 0.7500; neighbours 1 Mn at 1.91 Å, 5 Ba at 2.74–2.78 Å
O ×4 at 0.0000 0.9361 0.2500; neighbours 1 Mn at 1.90 Å, 5 Ba at 2.73–2.78 Å
O ×16 at 0.7446 0.8369 0.9948; neighbours 2 Mn at 1.93–2.01 Å, 2 La at 2.66 Å, 2 Ba at 2.77 Å
Volume 158.9 Å³ per formula unit, formation energy -2.834 eV/atom

BaLa3Mn4O12
Space group Pmm2 (No. 25), 20 atoms in the conventional cell
Cell: a = 5.491 Å, b = 7.729 Å, c = 5.539 Å
Ba ×1 at 0.0000 0.0000 0.0025; neighbours 12 O at 2.62–2.94 Å
La ×1 at 0.5000 0.5000 0.4953; neighbours 12 O at 2.47–3.07 Å
La ×1 at 0.0000 0.5000 0.9966; neighbours 12 O at 2.47–3.07 Å
La ×1 at 0.5000 0.0000 0.4953; neighbours 12 O at 2.47–3.07 Å
Mn ×2 at 0.5000 0.2511 0.0001; neighbours 6 O at 1.94–1.97 Å
Mn ×2 at 0.0000 0.7488 0.4998; neighbours 6 O at 1.95–1.97 Å
O ×4 at 0.7505 0.2844 0.7502; neighbours 2 Mn at 1.97 Å, 3 La at 2.55–2.95 Å, 1 Ba at 2.94 Å
O ×4 at 0.2607 0.7653 0.2612; neighbours 2 Mn at 1.95 Å, 3 La at 2.59–2.90 Å, 1 Ba at 2.72 Å
O ×1 at 0.5000 0.5000 0.0498; neighbours 2 Mn at 1.94 Å, 4 La at 2.47–3.07 Å
O ×1 at 0.0000 0.0000 0.5303; neighbours 2 Mn at 1.95 Å, 2 Ba at 2.62–2.92 Å, 2 La at 2.75 Å
O ×1 at 0.5000 0.0000 0.9412; neighbours 2 Mn at 1.97 Å, 2 La at 2.47–3.07 Å, 2 Ba at 2.77 Å
O ×1 at 0.0000 0.5000 0.4429; neighbours 2 Mn at 1.95 Å, 4 La at 2.47–3.07 Å
Volume 235.1 Å³ per formula unit, formation energy -2.889 eV/atom

BaLaPrMn3O9
Space group P321 (No. 150), 30 atoms in the conventional cell
Cell: a = 5.512 Å, c = 13.304 Å
Ba ×1 at 0.0000 0.0000 0.5000; neighbours 12 O at 2.65–2.86 Å
Ba ×1 at 0.0000 0.0000 0.0000; neighbours 12 O at 2.63–2.88 Å
La ×2 at 0.6667 0.3333 0.3331; neighbours 12 O at 2.49–3.03 Å
Pr ×2 at 0.6667 0.3333 0.8327; neighbours 12 O at 2.44–3.07 Å
Mn ×2 at 0.6667 0.3333 0.0827; neighbours 6 O at 1.94–1.97 Å
Mn ×2 at 0.0000 0.0000 0.7511; neighbours 6 O at 1.95 Å
Mn ×2 at 0.3333 0.6667 0.4163; neighbours 6 O at 1.95–1.97 Å
O ×6 at 0.1137 0.3424 0.8284; neighbours 2 Mn at 1.96–1.97 Å, 2 Pr at 2.44–3.07 Å, 1 La at 2.67 Å, 1 Ba at 2.83 Å
O ×3 at 0.4805 0.0000 0.5000; neighbours 2 Mn at 1.95 Å, 2 Ba at 2.65–2.86 Å, 2 La at 2.73 Å
O ×6 at 0.7800 0.1229 0.6736; neighbours 2 Mn at 1.95–1.97 Å, 2 La at 2.49–3.03 Å, 1 Pr at 2.63 Å, 1 Ba at 2.84 Å
O ×3 at 0.4768 0.4768 0.0000; neighbours 2 Mn at 1.94 Å, 2 Ba at 2.63–2.88 Å, 2 Pr at 2.74 Å
Volume 175.1 Å³ per formula unit, formation energy -2.838 eV/atom
Same arrangement of atoms: BaLaSmMn3O9, BaLaNdMn3O9

BaLaMnRuO6
Space group Cm (No. 8), 20 atoms in the conventional cell
Cell: a = 9.753 Å, b = 5.648 Å, c = 5.697 Å, β = 125.39 °
Ba ×2 at 0.2502 0.0000 0.2494; neighbours 12 O at 2.59–3.11 Å
La ×2 at 0.7503 0.0000 0.7379; neighbours 12 O at 2.44–3.26 Å
Mn ×2 at 0.0021 0.5000 0.9996; neighbours 6 O at 2.08–2.11 Å
Ru ×2 at 0.5005 0.5000 0.5007; neighbours 6 O at 1.94–1.98 Å
O ×2 at 0.7417 0.5000 0.7861; neighbours 1 Ru at 1.94 Å, 1 Mn at 2.09 Å, 2 Ba at 2.59–3.11 Å, 2 La at 2.84 Å
O ×2 at 0.7589 0.0000 0.1740; neighbours 1 Ru at 1.98 Å, 1 Mn at 2.09 Å, 2 La at 2.44–3.26 Å, 2 Ba at 2.87 Å
O ×4 at 0.4631 0.7307 0.7174; neighbours 1 Ru at 1.97 Å, 1 Mn at 2.08 Å, 2 La at 2.51–3.13 Å, 2 Ba at 2.71–2.98 Å
O ×4 at 0.0350 0.7429 0.3088; neighbours 1 Ru at 1.96 Å, 1 Mn at 2.11 Å, 2 La at 2.51–3.15 Å, 2 Ba at 2.73–2.94 Å
Volume 127.9 Å³ per formula unit, formation energy -2.442 eV/atom

---

Relaxed crystal structures (±3 kJ/mol per atom)

Ba2La3Ti2Nb2O15
Space group P3c1 (No. 158), 48 atoms in the conventional cell
Cell: a = 5.668 Å, c = 22.780 Å
Ba ×2 at 0.0000 0.0000 0.5369; neighbours 12 O at 2.67–3.23 Å
Ba ×2 at 0.3333 0.6667 0.4623; neighbours 12 O at 2.66–3.25 Å
La ×2 at 0.0000 0.0000 0.8541; neighbours 12 O at 2.48–3.22 Å
La ×2 at 0.3333 0.6667 0.1471; neighbours 12 O at 2.49–3.20 Å
La ×2 at 0.6667 0.3333 0.7510; neighbours 12 O at 2.48–3.19 Å
Ti ×2 at 0.0000 0.0000 0.7029; neighbours 6 O at 1.95–1.99 Å
Ti ×2 at 0.3333 0.6667 0.2983; neighbours 6 O at 2.01–2.04 Å
Nb ×2 at 0.6667 0.3333 0.5967; neighbours 6 O at 1.86–2.15 Å
Nb ×2 at 0.6667 0.3333 0.4029; neighbours 6 O at 1.87–2.13 Å
O ×6 at 0.0997 0.3249 0.7495; neighbours 2 Ti at 1.95–2.04 Å, 4 La at 2.48–3.19 Å
O ×6 at 0.0046 0.4641 0.5607; neighbours 1 Nb at 1.86 Å, 1 La at 2.55 Å, 3 Ba at 2.67–3.10 Å
O ×6 at 0.3290 0.2039 0.4397; neighbours 1 Nb at 1.87 Å, 1 La at 2.54 Å, 3 Ba at 2.66–3.10 Å
O ×6 at 0.8926 0.6606 0.6574; neighbours 1 Ti at 1.99 Å, 1 Nb at 2.15 Å, 3 La at 2.49–3.20 Å, 1 Ba at 3.23 Å
O ×6 at 0.4414 0.0147 0.3419; neighbours 1 Ti at 2.01 Å, 1 Nb at 2.13 Å, 3 La at 2.48–3.22 Å, 1 Ba at 3.25 Å
Volume 316.9 Å³ per formula unit, formation energy -7987 kJ/mol

Ba4La2Ti3Nb2O18
Space group R-3m (No. 166), 87 atoms in the conventional cell
Cell: a = 5.635 Å, c = 41.307 Å
Ba ×6 at 0.3333 0.6667 0.8064; neighbours 12 O at 2.78–2.83 Å
Ba ×6 at 0.3333 0.6667 0.9786; neighbours 12 O at 2.75–3.10 Å
La ×6 at 0.6667 0.3333 0.7484; neighbours 12 O at 2.56–2.82 Å
Ti ×6 at 0.3333 0.6667 0.8890; neighbours 6 O at 1.92–2.01 Å
Ti ×3 at 0.6667 0.3333 0.8333; neighbours 6 O at 1.97 Å
Nb ×6 at 0.3333 0.6667 0.7194; neighbours 6 O at 1.86–2.13 Å
O ×18 at 0.6626 0.8313 0.9144; neighbours 1 Ti at 1.92 Å, 1 Nb at 2.13 Å, 2 Ba at 2.78–3.10 Å, 2 La at 2.82 Å
O ×18 at 0.5045 0.4955 0.6997; neighbours 1 Nb at 1.86 Å, 1 La at 2.56 Å, 3 Ba at 2.75–2.86 Å
O ×18 at 0.8295 0.6589 0.8049; neighbours 2 Ti at 1.97–2.01 Å, 3 Ba at 2.82 Å, 1 La at 2.82 Å
Volume 378.6 Å³ per formula unit, formation energy -9552 kJ/mol

BaNiLaRuO6
Space group I-4 (No. 82), 20 atoms in the conventional cell
Cell: a = 5.552 Å, c = 8.017 Å
Ba ×2 at 0.5000 0.5000 0.0000; neighbours 12 O at 2.68–2.97 Å
La ×2 at 0.0000 0.0000 0.0000; neighbours 12 O at 2.49–3.13 Å
Ni ×2 at 0.5000 0.0000 0.2500; neighbours 6 O at 2.04–2.06 Å
Ru ×2 at 0.0000 0.5000 0.2500; neighbours 6 O at 1.95 Å
O ×8 at 0.7132 0.2984 0.2650; neighbours 1 Ru at 1.95 Å, 1 Ni at 2.04 Å, 2 La at 2.49–3.13 Å, 2 Ba at 2.68–2.97 Å
O ×4 at 0.0000 0.5000 0.4932; neighbours 1 Ru at 1.95 Å, 1 Ni at 2.06 Å, 2 La at 2.78 Å, 2 Ba at 2.78 Å
Volume 123.6 Å³ per formula unit, formation energy -2172 kJ/mol

Ba2NiLa2W2O12
Space group R-3m (No. 166), 57 atoms in the conventional cell
Cell: a = 5.613 Å, c = 27.220 Å
Ba ×6 at 0.6667 0.3333 0.2014; neighbours 12 O at 2.78–3.07 Å
La ×6 at 0.6667 0.3333 0.0392; neighbours 12 O at 2.61–2.81 Å
Ni ×3 at 0.6667 0.3333 0.3333; neighbours 6 O at 2.02 Å
W ×6 at 0.3333 0.6667 0.2471; neighbours 6 O at 1.84–1.99 Å
O ×18 at 0.6662 0.8331 0.2151; neighbours 1 W at 1.84 Å, 1 La at 2.70 Å, 3 Ba at 2.78–2.83 Å
O ×18 at 0.6449 0.8225 0.0387; neighbours 1 W at 1.99 Å, 1 Ni at 2.02 Å, 3 La at 2.61–2.81 Å, 1 Ba at 3.07 Å
Volume 247.6 Å³ per formula unit, formation energy -5365 kJ/mol
Same arrangement of atoms: Ba2La2MnW2O12